Crystal structures (calculated, machine-learned potential, ±0.03 eV per atom)

Li4CrTiO6
Space group P1 (No. 1), 48 atoms in the conventional cell
Cell: a = 4.984 Å, b = 8.617 Å, c = 9.616 Å, α = 98.39 °, β = 94.99 °, γ = 90.07 °
Li ×1 at 0.9800 0.1629 0.4990
Li ×1 at 0.8751 0.3750 0.7492
Li ×1 at 0.7557 0.2521 0.9965
Li ×1 at 0.7369 0.9194 0.9989
Li ×1 at 0.7680 0.5760 0.9997
Li ×1 at 0.6244 0.1215 0.2483
Li ×1 at 0.5112 0.3326 0.4999
Li ×1 at 0.4979 0.0047 0.4963
Li ×1 at 0.4888 0.6621 0.4972
Li ×1 at 0.3754 0.8751 0.7491
Li ×1 at 0.2464 0.7514 0.0025
Li ×1 at 0.2422 0.4233 0.0018
Li ×1 at 0.2576 0.0763 0.0005
Li ×1 at 0.1243 0.6221 0.2515
Li ×1 at 0.0152 0.8363 0.5020
Li ×1 at 0.9887 0.5042 0.5025
Ti ×1 at 0.6253 0.7930 0.2529
Ti ×1 at 0.3855 0.5440 0.7561
Ti ×1 at 0.3634 0.2073 0.7445
Ti ×1 at 0.1255 0.2937 0.2537
Cr ×1 at 0.8874 0.7127 0.7517
Cr ×1 at 0.8618 0.0382 0.7488
Cr ×1 at 0.6227 0.4550 0.2469
Cr ×1 at 0.1223 0.9557 0.2472
O ×1 at 0.9654 0.1026 0.1380
O ×1 at 0.9386 0.7874 0.1379
O ×1 at 0.9325 0.4269 0.1326
O ×1 at 0.8185 0.9669 0.3645
O ×1 at 0.8149 0.3260 0.3650
O ×1 at 0.7867 0.6406 0.3620
O ×1 at 0.7143 0.8634 0.6380
O ×1 at 0.6822 0.5392 0.6385
O ×1 at 0.6741 0.1784 0.6329
O ×1 at 0.4653 0.6029 0.1380
O ×1 at 0.5783 0.7198 0.8630
O ×1 at 0.5814 0.0698 0.8648
O ×1 at 0.4312 0.9270 0.1321
O ×1 at 0.4379 0.2875 0.1374
O ×1 at 0.5387 0.3939 0.8653
O ×1 at 0.3161 0.8259 0.3652
O ×1 at 0.3196 0.4668 0.3651
O ×1 at 0.2869 0.1404 0.3620
O ×1 at 0.2117 0.3570 0.6352
O ×1 at 0.1692 0.6813 0.6357
O ×1 at 0.1731 0.0306 0.6376
O ×1 at 0.0766 0.5727 0.8678
O ×1 at 0.0689 0.2110 0.8623
O ×1 at 0.0364 0.8876 0.8624
Volume 101.7 Å³ per formula unit, formation energy −30.69 eV per formula unit

Li24Cr5Ti7O36
Space group P1 (No. 1), 72 atoms in the conventional cell
Cell: a = 4.983 Å, b = 9.616 Å, c = 13.218 Å, α = 97.27 °, β = 100.70 °, γ = 94.71 °
Li: neighbours 6 O at 2.00–2.31 Å
Ti: neighbours 6 O at 1.88–2.05 Å, 0 to 1 Ti at 2.89 Å
Cr: neighbours 6 O at 1.82–1.99 Å
O: neighbours 0 to 2 Cr at 1.82–1.99 Å, 0 to 2 Ti at 1.88–2.05 Å, 4 Li at 2.00–2.31 Å
Volume 613.7 Å³ per formula unit, formation energy −188.19 eV per formula unit

Li2Cr3TiO8
Space group C2/c (No. 15), 56 atoms in the conventional cell
Cell: a = 10.079 Å, b = 5.805 Å, c = 10.053 Å, β = 109.10 °
Li ×8 at 0.1872 0.2575 0.8133
Ti ×4 at 0.2500 0.7500 0.0000
Cr ×4 at 0.0000 0.5000 0.5000
Cr ×4 at 0.5000 0.5000 0.5000
Cr ×4 at 0.0000 0.7585 0.7500
O ×8 at 0.3951 0.2603 0.8858
O ×8 at 0.1198 0.7528 0.1080
O ×8 at 0.1203 0.9839 0.8856
O ×8 at 0.1200 0.4695 0.3801
Volume 138.9 Å³ per formula unit, formation energy −35.17 eV per formula unit

Li24Cr11TiO36
Space group P1 (No. 1), 72 atoms in the conventional cell
Cell: a = 8.544 Å, b = 8.570 Å, c = 9.561 Å, α = 98.21 °, β = 90.06 °, γ = 119.82 °
Li: neighbours 6 O at 1.98–2.26 Å
Ti: neighbours 6 O at 1.94 Å
Cr: neighbours 6 O at 1.80–2.02 Å
O: neighbours 1 to 2 Cr at 1.80–2.02 Å, 4 Li at 1.98–2.26 Å, 0 to 1 Ti at 1.94 Å
Volume 599.1 Å³ per formula unit, formation energy −164.77 eV per formula unit

---

Crystal structures (±3 kJ/mol per atom)

### Li32Cr3Ti13O48
Space group P1 (No. 1), 96 atoms in the conventional cell
Cell: a = 5.007 Å, b = 8.701 Å, c = 19.269 Å, α = 81.59 °, β = 85.32 °, γ = 89.92 °
Li: neighbours 6 O at 2.00–2.28 Å
Ti: neighbours 6 O at 1.89–2.03 Å, 0 to 2 Ti at 2.88 Å
Cr: neighbours 6 O at 1.84–1.98 Å
O: neighbours 1 to 2 Ti at 1.89–2.03 Å, 4 Li at 2.00–2.28 Å, 0 to 1 Cr at 1.84–1.98 Å
Volume 827.6 Å³ per formula unit, formation energy -25622 kJ/mol

### Li2CrTiO4
Space group Imma (No. 74), 32 atoms in the conventional cell
Cell: a = 5.846 Å, b = 5.860 Å, c = 8.267 Å
Li ×4; neighbours 6 O at 2.13 Å
Li ×4; neighbours 6 O at 2.10–2.12 Å
Ti ×4; neighbours 6 O at 2.02–2.04 Å
Cr ×4; neighbours 6 O at 2.00 Å
O ×8; neighbours 2 Cr at 2.01 Å, 1 Ti at 2.02 Å, 3 Li at 2.12 Å
O ×8; neighbours 1 Cr at 2.00 Å, 2 Ti at 2.04 Å, 3 Li at 2.10–2.13 Å
Volume 70.8 Å³ per formula unit, formation energy -2023 kJ/mol

### Li4CrTiO6
Space group P-1 (No. 2), 48 atoms in the conventional cell
Cell: a = 4.954 Å, b = 4.972 Å, c = 19.025 Å, α = 84.90 °, β = 86.91 °, γ = 60.55 °
Li ×1; neighbours 6 O at 2.00–2.16 Å
Li ×2; neighbours 6 O at 2.04–2.11 Å
Li ×2; neighbours 6 O at 2.05–2.20 Å
Li ×1; neighbours 6 O at 2.00–2.16 Å
Li ×2; neighbours 6 O at 2.03–2.11 Å
Li ×2; neighbours 6 O at 1.98–2.21 Å
Li ×2; neighbours 6 O at 2.04–2.17 Å
Li ×2; neighbours 6 O at 2.03–2.26 Å
Li ×2; neighbours 6 O at 2.02–2.26 Å
Ti ×2; neighbours 6 O at 1.92–1.99 Å
Ti ×2; neighbours 6 O at 1.92–1.98 Å
Cr ×2; neighbours 6 O at 1.86–1.97 Å
Cr ×2; neighbours 6 O at 1.85–1.97 Å
O ×2; neighbours 1 Ti at 1.95 Å, 1 Cr at 1.97 Å, 4 Li at 1.98–2.10 Å
O ×2; neighbours 1 Cr at 1.90 Å, 1 Ti at 1.96 Å, 4 Li at 2.00–2.14 Å
O ×2; neighbours 1 Cr at 1.89 Å, 1 Ti at 1.97 Å, 4 Li at 2.01–2.12 Å
O ×2; neighbours 1 Cr at 1.86 Å, 1 Ti at 1.98 Å, 4 Li at 2.07–2.26 Å
O ×2; neighbours 1 Ti at 1.93 Å, 1 Cr at 1.94 Å, 4 Li at 2.08–2.26 Å
O ×2; neighbours 1 Ti at 1.94 Å, 1 Cr at 1.97 Å, 4 Li at 2.00–2.11 Å
O ×2; neighbours 1 Ti at 1.92 Å, 1 Cr at 1.96 Å, 4 Li at 2.04–2.18 Å
O ×2; neighbours 1 Ti at 1.92 Å, 1 Cr at 1.96 Å, 4 Li at 2.02–2.16 Å
O ×2; neighbours 1 Cr at 1.90 Å, 1 Ti at 1.96 Å, 4 Li at 2.07–2.16 Å
O ×2; neighbours 1 Cr at 1.93 Å, 1 Ti at 1.93 Å, 4 Li at 2.07–2.18 Å
O ×2; neighbours 1 Cr at 1.89 Å, 1 Ti at 1.97 Å, 4 Li at 2.07–2.21 Å
O ×2; neighbours 1 Cr at 1.85 Å, 1 Ti at 1.99 Å, 4 Li at 2.04–2.20 Å
Volume 101.6 Å³ per formula unit, formation energy -2959 kJ/mol

### Li4CrTiO6
Space group P2_1/c (No. 14), 48 atoms in the conventional cell
Cell: a = 4.985 Å, b = 8.629 Å, c = 9.623 Å, β = 99.65 °
Li ×2; neighbours 6 O at 2.00–2.20 Å
Li ×2; neighbours 6 O at 2.01–2.14 Å
Li ×4; neighbours 6 O at 2.05–2.11 Å
Li ×4; neighbours 6 O at 2.03–2.30 Å
Li ×4; neighbours 6 O at 2.04–2.24 Å
Ti ×4; neighbours 6 O at 1.88–2.05 Å
Cr ×4; neighbours 6 O at 1.82–1.99 Å
O ×4; neighbours 1 Ti at 1.89 Å, 1 Cr at 1.98 Å, 4 Li at 2.01–2.12 Å
O ×4; neighbours 1 Cr at 1.86 Å, 4 Li at 2.00–2.14 Å, 1 Ti at 2.05 Å
O ×4; neighbours 1 Ti at 1.88 Å, 1 Cr at 1.99 Å, 4 Li at 2.09–2.24 Å
O ×4; neighbours 1 Cr at 1.82 Å, 1 Ti at 2.03 Å, 4 Li at 2.06–2.30 Å
O ×4; neighbours 1 Cr at 1.93 Å, 1 Ti at 1.95 Å, 4 Li at 2.03–2.20 Å
O ×4; neighbours 1 Ti at 1.93 Å, 1 Cr at 1.94 Å, 4 Li at 2.04–2.13 Å
Volume 102.0 Å³ per formula unit, formation energy -2962 kJ/mol

### Li4Cr3Ti2V3O16
Space group P1 (No. 1), 28 atoms in the conventional cell
Cell: a = 5.752 Å, b = 5.796 Å, c = 9.381 Å, α = 89.74 °, β = 89.40 °, γ = 60.27 °
Li ×1; neighbours 4 O at 1.92–1.96 Å
Li ×1; neighbours 4 O at 1.76–1.93 Å
Li ×1; neighbours 4 O at 1.76–1.94 Å
Li ×1; neighbours 4 O at 1.92–1.95 Å
Ti ×1; neighbours 6 O at 1.89–2.09 Å
Ti ×1; neighbours 6 O at 1.90–2.10 Å
V ×1; neighbours 6 O at 1.96–2.02 Å, 1 V at 2.78 Å
V ×1; neighbours 6 O at 1.85–2.09 Å
V ×1; neighbours 6 O at 1.84–2.10 Å, 1 V at 2.78 Å
Cr ×1; neighbours 6 O at 1.94–2.02 Å
Cr ×1; neighbours 6 O at 1.95–2.02 Å
Cr ×1; neighbours 6 O at 1.93–2.03 Å
O ×1; neighbours 1 Ti at 1.92 Å, 1 Li at 1.94 Å, 1 V at 2.01 Å, 1 Cr at 2.03 Å
O ×1; neighbours 1 Li at 1.92 Å, 2 Cr at 1.96 Å, 1 Ti at 2.01 Å
O ×1; neighbours 1 V at 1.85 Å, 1 Li at 1.96 Å, 2 Cr at 1.97 Å
O ×1; neighbours 1 Li at 1.76 Å, 1 V at 1.86 Å, 2 Cr at 1.94 Å
O ×1; neighbours 1 Li at 1.76 Å, 2 V at 1.86–2.00 Å, 1 Cr at 1.93 Å
O ×1; neighbours 1 Ti at 1.89 Å, 1 Li at 1.91 Å, 1 Cr at 2.01 Å, 1 V at 2.10 Å
O ×1; neighbours 1 V at 1.89 Å, 1 Li at 1.92 Å, 1 Cr at 1.98 Å, 1 Ti at 2.09 Å
O ×1; neighbours 1 V at 1.91 Å, 1 Li at 1.93 Å, 1 Cr at 1.99 Å, 1 Ti at 2.08 Å
O ×1; neighbours 1 Ti at 1.90 Å, 1 Li at 1.93 Å, 2 Cr at 2.02 Å
O ×1; neighbours 1 Li at 1.93 Å, 1 Ti at 1.94 Å, 2 V at 1.99–2.10 Å
O ×1; neighbours 1 Li at 1.92 Å, 1 V at 1.96 Å, 1 Cr at 1.96 Å, 1 Ti at 2.03 Å
O ×1; neighbours 1 V at 1.90 Å, 1 Li at 1.93 Å, 1 Cr at 1.97 Å, 1 Ti at 2.09 Å
O ×1; neighbours 2 V at 1.84–2.02 Å, 1 Li at 1.95 Å, 1 Cr at 1.97 Å
O ×1; neighbours 1 Ti at 1.90 Å, 1 Li at 1.93 Å, 1 Cr at 2.01 Å, 1 V at 2.09 Å
O ×1; neighbours 2 V at 1.92–1.98 Å, 1 Li at 1.92 Å, 1 Ti at 2.10 Å
O ×1; neighbours 1 Ti at 1.92 Å, 1 Li at 1.92 Å, 1 Cr at 2.01 Å, 1 V at 2.08 Å
Volume 271.5 Å³ per formula unit, formation energy -7101 kJ/mol

### Li4Cr4Ti4VO18
Space group P2_1/c (No. 14), 62 atoms in the conventional cell
Cell: a = 2.914 Å, b = 23.736 Å, c = 9.128 Å, β = 90.21 °
Li ×4; neighbours 5 O at 2.07–2.12 Å
Li ×4; neighbours 4 O at 1.89–2.31 Å
Ti ×4; neighbours 6 O at 1.87–2.08 Å
Ti ×4; neighbours 6 O at 1.88–2.03 Å
V ×2; neighbours 6 O at 1.89–1.97 Å
Cr ×4; neighbours 5 O at 1.92–2.00 Å
Cr ×4; neighbours 6 O at 1.92–1.99 Å
O ×4; neighbours 1 V at 1.89 Å, 2 Cr at 1.98 Å
O ×4; neighbours 2 Ti at 1.90 Å, 2 Li at 2.09–2.12 Å
O ×4; neighbours 1 Li at 1.89 Å, 3 Ti at 2.01–2.03 Å
O ×4; neighbours 3 Cr at 1.92 Å, 1 Li at 1.94 Å
O ×4; neighbours 1 Cr at 1.92 Å, 2 Ti at 1.98 Å, 1 Li at 2.31 Å
O ×4; neighbours 2 V at 1.97 Å, 1 Cr at 1.99 Å, 2 Li at 2.07 Å
O ×4; neighbours 1 Ti at 1.93 Å, 2 Cr at 1.99 Å, 1 Li at 2.08 Å
O ×4; neighbours 3 Ti at 1.88–2.08 Å
O ×4; neighbours 1 Ti at 1.87 Å, 2 Cr at 1.97 Å, 1 Li at 2.09 Å
Volume 315.7 Å³ per formula unit, formation energy -8004 kJ/mol